Relaxed crystal structures (computed, ±0.03 eV per atom)

MgSn3P3O13
Space group P-1 (No. 2), 40 atoms in the conventional cell
Cell: a = 6.769 Å, b = 7.669 Å, c = 10.201 Å, α = 81.69 °, β = 85.13 °, γ = 85.18 °
Mg ×2 at 0.6501 0.5874 0.7947; neighbours 5 O at 1.92–2.29 Å
Sn ×2 at 0.2389 0.3104 0.7354; neighbours 6 O at 1.95–2.28 Å
Sn ×2 at 0.1914 0.8322 0.5990; neighbours 5 O at 2.14–2.86 Å
Sn ×1 at 0.5000 0.0000 0.0000; neighbours 6 O at 2.35–2.61 Å
Sn ×1 at 0.0000 0.0000 0.0000; neighbours 6 O at 1.99–2.10 Å
P ×2 at 0.3084 0.2922 0.4675; neighbours 4 O at 1.51–1.57 Å
P ×2 at 0.2358 0.7904 0.2704; neighbours 4 O at 1.51–1.56 Å
P ×2 at 0.7649 0.3657 0.0728; neighbours 4 O at 1.49–1.55 Å
O ×2 at 0.7827 0.4625 0.1944; neighbours 1 P at 1.55 Å, 2 Sn at 1.97–2.86 Å
O ×2 at 0.4906 0.7210 0.6127; neighbours 1 P at 1.53 Å, 1 Sn at 2.14 Å, 1 Mg at 2.29 Å
O ×2 at 0.2541 0.8891 0.3863; neighbours 1 P at 1.51 Å, 1 Sn at 2.16 Å
O ×2 at 0.5598 0.2887 0.0946; neighbours 1 P at 1.54 Å, 1 Mg at 2.00 Å, 1 Sn at 2.61 Å
O ×2 at 0.7150 0.5519 0.4487; neighbours 1 P at 1.56 Å, 1 Sn at 2.03 Å
O ×2 at 0.7771 0.8766 0.1135; neighbours 3 Sn at 1.95–2.35 Å
O ×2 at 0.0725 0.7876 0.9098; neighbours 1 P at 1.54 Å, 1 Sn at 1.99 Å
O ×2 at 0.2850 0.1359 0.5845; neighbours 1 P at 1.57 Å, 2 Sn at 2.17–2.45 Å
O ×2 at 0.0604 0.6749 0.2918; neighbours 1 P at 1.52 Å, 1 Sn at 2.06 Å
O ×2 at 0.5693 0.3285 0.7552; neighbours 1 P at 1.56 Å, 1 Mg at 2.20 Å, 1 Sn at 2.28 Å
O ×2 at 0.7954 0.4821 0.9436; neighbours 1 P at 1.49 Å, 1 Mg at 1.92 Å
O ×2 at 0.8380 0.6867 0.6381; neighbours 1 P at 1.51 Å, 1 Mg at 2.05 Å, 1 Sn at 2.70 Å
O ×2 at 0.7920 0.0734 0.8572; neighbours 1 P at 1.56 Å, 2 Sn at 2.10–2.41 Å
Volume 260.3 Å³ per formula unit, formation energy -45.57 eV per formula unit

MgSnP2O7
Space group P-1 (No. 2), 22 atoms in the conventional cell
Cell: a = 6.561 Å, b = 6.816 Å, c = 6.996 Å, α = 76.44 °, β = 63.75 °, γ = 82.35 °
Mg ×2 at 0.6809 0.1732 0.8973; neighbours 5 O at 1.96–2.27 Å
Sn ×2 at 0.8811 0.2883 0.2780; neighbours 5 O at 2.17–2.50 Å
P ×2 at 0.7834 0.8143 0.2164; neighbours 4 O at 1.52–1.59 Å
P ×2 at 0.3463 0.3546 0.3098; neighbours 4 O at 1.51–1.63 Å
O ×2 at 0.3676 0.2878 0.5394; neighbours 2 P at 1.59–1.63 Å
O ×2 at 0.9541 0.9463 0.2160; neighbours 1 P at 1.53 Å, 1 Mg at 2.27 Å, 1 Sn at 2.42 Å
O ×2 at 0.7506 0.4323 0.6906; neighbours 1 P at 1.51 Å, 1 Mg at 1.96 Å
O ×2 at 0.4134 0.6660 0.8617; neighbours 1 P at 1.51 Å, 1 Mg at 2.05 Å, 1 Sn at 2.48 Å
O ×2 at 0.3914 0.0804 0.8657; neighbours 1 P at 1.53 Å, 2 Mg at 2.03–2.19 Å
O ×2 at 0.0849 0.3496 0.9111; neighbours 1 P at 1.52 Å, 2 Sn at 2.27–2.50 Å
O ×2 at 0.8003 0.7965 0.6940; neighbours 1 P at 1.51 Å, 1 Sn at 2.17 Å
Volume 136.3 Å³ per formula unit, formation energy -27.30 eV per formula unit

MgSn2P2O10
Space group Fdd2 (No. 43), 120 atoms in the conventional cell
Cell: a = 12.163 Å, b = 16.485 Å, c = 7.226 Å
Mg ×8 at 0.2500 0.2500 0.7484; neighbours 4 O at 1.92–2.00 Å
Sn ×16 at 0.8592 0.1390 0.6134; neighbours 6 O at 1.94–2.27 Å
P ×16 at 0.9997 0.2936 0.7289; neighbours 4 O at 1.52–1.55 Å
O ×16 at 0.9785 0.1522 0.3964; neighbours 1 P at 1.53 Å, 1 Sn at 2.15 Å
O ×16 at 0.0132 0.4219 0.2084; neighbours 2 Sn at 1.94–1.97 Å, 1 Mg at 2.00 Å
O ×16 at 0.1548 0.4816 0.9643; neighbours 1 P at 1.55 Å, 1 Mg at 1.92 Å, 1 Sn at 2.27 Å
O ×16 at 0.0030 0.1535 0.0559; neighbours 1 P at 1.52 Å, 1 Sn at 2.02 Å
O ×16 at 0.6070 0.2558 0.7464; neighbours 1 P at 1.54 Å, 1 Sn at 2.02 Å
Volume 181.1 Å³ per formula unit, formation energy -35.41 eV per formula unit

MgSn8P4O18
Space group P1 (No. 1), 31 atoms in the conventional cell
Cell: a = 7.081 Å, b = 7.800 Å, c = 10.982 Å, α = 76.15 °, β = 82.13 °, γ = 66.66 °
Mg ×1 at 0.6999 0.1119 0.1580; neighbours 4 O at 2.04–2.13 Å
Sn ×1 at 0.4499 0.7286 0.0968; neighbours 3 O at 2.08–2.18 Å
Sn ×1 at 0.9519 0.7598 0.0328; neighbours 2 O at 2.11–2.13 Å
Sn ×1 at 0.2385 0.4398 0.3185; neighbours 4 O at 2.07–2.68 Å
Sn ×1 at 0.8816 0.8700 0.4294; neighbours 3 O at 2.04–2.24 Å
Sn ×1 at 0.1187 0.0990 0.5858; neighbours 3 O at 2.07–2.13 Å
Sn ×1 at 0.8374 0.5544 0.6982; neighbours 4 O at 2.07–2.81 Å
Sn ×1 at 0.0556 0.1680 0.9744; neighbours 2 O at 2.09–2.25 Å
Sn ×1 at 0.5606 0.2809 0.8839; neighbours 3 O at 2.05–2.10 Å
P ×1 at 0.4167 0.9940 0.3024; neighbours 4 O at 1.50–1.58 Å
P ×1 at 0.8000 0.3547 0.2423; neighbours 4 O at 1.49–1.56 Å
P ×1 at 0.2083 0.6691 0.7671; neighbours 4 O at 1.53 Å
P ×1 at 0.5837 0.9996 0.6918; neighbours 4 O at 1.53 Å
O ×1 at 0.8117 0.3320 0.1034; neighbours 1 P at 1.56 Å, 1 Mg at 2.09 Å, 1 Sn at 2.25 Å
O ×1 at 0.4005 0.1974 0.2254; neighbours 1 P at 1.58 Å, 1 Mg at 2.04 Å, 1 Sn at 2.20 Å
O ×1 at 0.3168 0.9074 0.2332; neighbours 1 P at 1.52 Å, 1 Sn at 2.16 Å
O ×1 at 0.9704 0.4000 0.2756; neighbours 1 P at 1.49 Å, 1 Sn at 2.17 Å
O ×1 at 0.7995 0.1578 0.3144; neighbours 1 P at 1.55 Å, 1 Mg at 2.10 Å, 1 Sn at 2.19 Å
O ×1 at 0.6566 0.8868 0.2981; neighbours 1 P at 1.57 Å, 1 Mg at 2.13 Å, 1 Sn at 2.24 Å
O ×1 at 0.3256 0.0026 0.4337; neighbours 1 P at 1.50 Å, 1 Sn at 2.13 Å
O ×1 at 0.5858 0.5085 0.2596; neighbours 1 P at 1.54 Å, 2 Sn at 2.18–2.68 Å
O ×1 at 0.2111 0.6299 0.1484; neighbours 3 Sn at 2.07–2.13 Å
O ×1 at 0.8309 0.3330 0.8442; neighbours 3 Sn at 2.07–2.09 Å
O ×1 at 0.4417 0.5479 0.7630; neighbours 1 P at 1.55 Å, 2 Sn at 2.10–2.81 Å
O ×1 at 0.6640 0.0025 0.5543; neighbours 1 P at 1.54 Å, 1 Sn at 2.04 Å
O ×1 at 0.3481 0.0668 0.6975; neighbours 1 P at 1.53 Å, 1 Sn at 2.07 Å
O ×1 at 0.1498 0.8125 0.6422; neighbours 1 P at 1.54 Å, 1 Sn at 2.10 Å
O ×1 at 0.0951 0.5318 0.7884; neighbours 1 P at 1.53 Å, 1 Sn at 2.12 Å
O ×1 at 0.6458 0.1393 0.7385; neighbours 1 P at 1.53 Å, 1 Sn at 2.05 Å
O ×1 at 0.6781 0.8001 0.7738; neighbours 1 P at 1.53 Å, 1 Sn at 2.10 Å
O ×1 at 0.1550 0.7783 0.8749; neighbours 1 P at 1.54 Å, 1 Sn at 2.11 Å
Volume 540.1 Å³ per formula unit, formation energy -59.64 eV per formula unit


Relaxed crystal structure

Sr2MgZn2Sn2P4O16
Space group P1 (No. 1), 27 atoms in the conventional cell
Cell: a = 5.366 Å, b = 7.046 Å, c = 9.962 Å, α = 74.24 °, β = 85.09 °, γ = 86.14 °
Sr ×1 at 0.7908 0.7849 0.9482; neighbours 10 O at 2.51–3.32 Å
Sr ×1 at 0.2578 0.1900 0.0353; neighbours 10 O at 2.41–3.20 Å
Mg ×1 at 0.7993 0.7789 0.5910; neighbours 4 O at 1.90–2.03 Å
Zn ×1 at 0.8049 0.4172 0.3330; neighbours 3 O at 2.08–2.11 Å, 1 Sn at 2.63 Å
Zn ×1 at 0.2479 0.5308 0.7344; neighbours 3 O at 2.02–2.05 Å, 1 Sn at 2.59 Å
Sn ×1 at 0.2365 0.9274 0.3905; neighbours 6 O at 2.09–2.86 Å
Sn ×1 at 0.4344 0.3977 0.5270; neighbours 3 O at 2.12–2.64 Å, 2 Zn at 2.59–2.63 Å
P ×1 at 0.7525 0.3687 0.8060; neighbours 4 O at 1.50–1.56 Å
P ×1 at 0.2845 0.6123 0.2028; neighbours 4 O at 1.50–1.58 Å
P ×1 at 0.2733 0.9519 0.7251; neighbours 4 O at 1.50–1.58 Å
P ×1 at 0.7302 0.0316 0.2569; neighbours 4 O at 1.49–1.57 Å
O ×1 at 0.1296 0.5726 0.0952; neighbours 1 P at 1.50 Å, 2 Sr at 2.57–2.94 Å
O ×1 at 0.5159 0.4568 0.8738; neighbours 1 P at 1.56 Å, 1 Zn at 2.03 Å, 2 Sr at 2.52–3.11 Å
O ×1 at 0.2587 0.8343 0.2045; neighbours 1 P at 1.57 Å, 1 Sn at 2.12 Å, 1 Sr at 2.61 Å
O ×1 at 0.9434 0.1599 0.2779; neighbours 1 P at 1.57 Å, 1 Zn at 2.11 Å, 1 Sn at 2.32 Å, 1 Sr at 2.79 Å
O ×1 at 0.5653 0.5627 0.1806; neighbours 1 P at 1.54 Å, 1 Zn at 2.08 Å, 1 Sr at 2.66 Å
O ×1 at 0.7211 0.8492 0.3870; neighbours 1 P at 1.56 Å, 1 Mg at 2.03 Å, 2 Sn at 2.62–2.86 Å
O ×1 at 0.2427 0.1312 0.5966; neighbours 1 P at 1.55 Å, 2 Sn at 2.12–2.81 Å
O ×1 at 0.7724 0.9945 0.1160; neighbours 1 P at 1.49 Å, 3 Sr at 2.51–3.07 Å
O ×1 at 0.7163 0.1568 0.8139; neighbours 1 P at 1.50 Å, 2 Sr at 2.62–3.20 Å
O ×1 at 0.2278 0.9857 0.8680; neighbours 1 P at 1.50 Å, 3 Sr at 2.50–3.32 Å
O ×1 at 0.9776 0.4080 0.8807; neighbours 1 P at 1.55 Å, 1 Zn at 2.02 Å, 2 Sr at 2.41–3.00 Å
O ×1 at 0.8000 0.4951 0.6529; neighbours 1 P at 1.55 Å, 1 Mg at 1.93 Å, 1 Sn at 2.64 Å
O ×1 at 0.1691 0.4932 0.3507; neighbours 1 P at 1.58 Å, 1 Zn at 2.09 Å, 1 Sn at 2.28 Å
O ×1 at 0.5297 0.8506 0.7067; neighbours 1 P at 1.53 Å, 1 Mg at 1.90 Å, 1 Sr at 2.80 Å
O ×1 at 0.0724 0.8037 0.7137; neighbours 1 P at 1.58 Å, 1 Mg at 2.03 Å, 1 Zn at 2.05 Å, 1 Sr at 2.65 Å
O ×1 at 0.4722 0.1429 0.2689; neighbours 1 P at 1.56 Å, 1 Sn at 2.09 Å, 1 Sr at 2.61 Å
Volume 360.8 Å³ per formula unit, formation energy -67.44 eV per formula unit